## Crystal structure (calculated, from a machine-learned potential, ±1.2 kcal/mol per atom)

KMg6Bi
Space group Pmm2 (No. 25), 8 atoms in the conventional cell
Cell: a = 5.086 Å, b = 6.236 Å, c = 7.107 Å
K ×1 at 0.0000 0.0000 0.4083
Mg ×2 at 0.0000 0.7433 0.8513
Mg ×2 at 0.5000 0.7540 0.1253
Mg ×1 at 0.5000 0.5000 0.6580
Mg ×1 at 0.5000 0.0000 0.7514
Bi ×1 at 0.0000 0.5000 0.2293
Volume 225.4 Å³ per formula unit, formation energy 6 kcal/mol